## Relaxed crystal structures (computed, from a machine-learned potential, ±0.07 eV per atom)

### Zr2MoPt
Space group P4/mmm (No. 123), 4 atoms in the conventional cell
Cell: a = 4.611 Å, c = 3.397 Å
Zr ×2 at 0.5000 0.0000 0.5000
Mo ×1 at 0.0000 0.0000 0.0000
Pt ×1 at 0.5000 0.5000 0.0000
Volume 72.2 Å³ per formula unit, formation energy -2.24 eV per formula unit

### PuMo6Se8
Space group R-3 (No. 148), 45 atoms in the conventional cell
Cell: a = 9.359 Å, c = 11.879 Å
Pu ×3 at 0.6667 0.3333 0.3333
Mo ×18 at 0.1601 0.6482 0.0725
Se ×6 at 0.3333 0.6667 0.9063
Se ×18 at 0.6750 0.7122 0.0838
Volume 300.4 Å³ per formula unit, formation energy -12.19 eV per formula unit

### Pu2Mo3Si4
Space group P2_1/c (No. 14), 18 atoms in the conventional cell
Cell: a = 6.837 Å, b = 6.862 Å, c = 6.753 Å, β = 109.56 °
Pu ×4 at 0.3144 0.3357 0.9410
Si ×4 at 0.9997 0.3681 0.1315
Si ×4 at 0.5900 0.4557 0.3711
Mo ×2 at 0.0000 0.5000 0.5000
Mo ×4 at 0.7505 0.3343 0.7515
Volume 149.3 Å³ per formula unit, formation energy -5.32 eV per formula unit